# Crystal structure (calculated, machine-learned potential, ±3 kJ/mol per atom)

Cs2SbF5
Space group Cmcm (No. 63), 32 atoms in the conventional cell
Cell: a = 6.575 Å, b = 14.100 Å, c = 7.092 Å
Cs ×4 at 0.0000 0.7603 0.2500; neighbours 12 F at 3.08–3.55 Å
Cs ×4 at 0.5000 0.9416 0.2500; neighbours 9 F at 2.91–3.36 Å
Sb ×4 at 0.5000 0.5881 0.2500; neighbours 5 F at 1.95–2.07 Å
F ×16 at 0.7232 0.6151 0.0506; neighbours 1 Sb at 2.07 Å, 4 Cs at 2.91–3.36 Å
F ×4 at 0.5000 0.7263 0.2500; neighbours 1 Sb at 1.95 Å, 5 Cs at 3.04–3.55 Å
Volume 164.4 Å³ per formula unit, formation energy -2168 kJ/mol